## N2O3 polymorphs (computed, machine-learned potential, ±3 kJ/mol)

a) P-1, 79.3 Å³ per formula unit, relative energy 17.7 kJ/mol; a = 6.523 Å, b = 6.699 Å, c = 7.483 Å, α = 88.8 °, β = 78.4 °, γ = 82.0 °
   N: 0 to 1 N at 1.10 Å, 0 to 3 O at 1.22–1.25 Å
   O: 1 N at 1.22–1.25 Å
b) P1, 74.1 Å³ per formula unit, relative energy 202.1 kJ/mol; a = 4.733 Å, b = 5.131 Å, c = 6.116 Å, α = 86.5 °, β = 88.4 °, γ = 88.2 °
   N: 0 to 3 O at 1.09–1.31 Å
   O: 1 N at 1.09–1.31 Å
c) P2_1/m, 90.0 Å³ per formula unit, relative energy 499.3 kJ/mol; a = 6.739 Å, b = 6.672 Å, c = 8.005 Å, β = 90.1 °
   N: 0 to 3 O at 1.23–1.24 Å
   O: 1 N at 1.23–1.24 Å
d) P2_12_12_1, 67.7 Å³ per formula unit, relative energy 0.0 kJ/mol; a = 4.977 Å, b = 6.371 Å, c = 8.540 Å
   N: 1 to 2 O at 1.13–1.21 Å
   O: 1 N at 1.13–1.21 Å